## Relaxed crystal structures (calculated, from a machine-learned potential, ±3 kJ/mol per atom)

### Li3Cu2Fe2O8
Space group C2/m (No. 12), 30 atoms in the conventional cell
Cell: a = 10.423 Å, b = 5.520 Å, c = 5.529 Å, β = 119.90 °
Li ×4 at 0.7500 0.7500 0.5000
Li ×2 at 0.0000 0.5000 0.0000
Fe ×4 at 0.7500 0.2500 0.0000
Cu ×2 at 0.5000 0.5000 0.5000
Cu ×2 at 0.0000 0.0000 0.0000
O ×4 at 0.7634 0.5000 0.7784
O ×4 at 0.7418 0.0000 0.7620
O ×8 at 0.9621 0.7718 0.2009
Volume 137.9 Å³ per formula unit, formation energy -2007 kJ/mol

### Li3Cu3FeO8
Space group R-3m (No. 166), 45 atoms in the conventional cell
Cell: a = 5.752 Å, c = 14.275 Å
Li ×9 at 0.8333 0.1667 0.1667
Fe ×3 at 0.0000 0.0000 0.0000
Cu ×9 at 0.1667 0.8333 0.3333
O ×6 at 0.6667 0.3333 0.0746
O ×18 at 0.1550 0.8450 0.0727
Volume 136.4 Å³ per formula unit, formation energy -1753 kJ/mol
Same arrangement of atoms: Li3NbV3O8, Li3Co3CrO8, Li3Co3MnO8, Li3Cr3TiO8

### Li2CuFe3O8
Space group C2/m (No. 12), 28 atoms in the conventional cell
Cell: a = 10.067 Å, b = 5.806 Å, c = 5.867 Å, β = 125.49 °
Li ×4 at 0.2500 0.2500 0.5000
Fe ×4 at 0.2500 0.2500 0.0000
Fe ×2 at 0.5000 0.0000 0.5000
Cu ×2 at 0.0000 0.0000 0.5000
O ×4 at 0.7654 0.0000 0.2434
O ×8 at 0.5031 0.2345 0.7182
O ×4 at 0.7715 0.5000 0.2638
Volume 139.6 Å³ per formula unit, formation energy -1908 kJ/mol

### Li5Cu2Fe3O10
Space group P-1 (No. 2), 20 atoms in the conventional cell
Cell: a = 5.013 Å, b = 5.045 Å, c = 7.736 Å, α = 108.87 °, β = 101.77 °, γ = 100.35 °
Li ×2 at 0.2151 0.8997 0.4140
Li ×2 at 0.3800 0.2834 0.7736
Li ×1 at 0.5000 0.5000 0.5000
Fe ×1 at 0.0000 0.5000 0.0000
Fe ×2 at 0.6854 0.8882 0.8841
Cu ×2 at 0.0966 0.6964 0.6899
O ×2 at 0.0492 0.1027 0.8605
O ×2 at 0.3362 0.7104 0.9436
O ×2 at 0.1352 0.3151 0.5452
O ×2 at 0.2337 0.4844 0.2345
O ×2 at 0.4472 0.8970 0.6605
Volume 174.8 Å³ per formula unit, formation energy -3132 kJ/mol